Crystal structures (calculated, from a machine-learned potential, ±0.03 eV per atom)

SrCa7Mn8O21
Space group P1 (No. 1), 37 atoms in the conventional cell
Cell: a = 7.441 Å, b = 7.474 Å, c = 7.792 Å, α = 90.05 °, β = 93.39 °, γ = 90.11 °
Sr ×1 at 0.2445 0.2440 0.7521; neighbours 10 O at 2.48–3.14 Å
Ca ×1 at 0.7353 0.2671 0.7425; neighbours 10 O at 2.36–3.13 Å
Ca ×1 at 0.2517 0.7402 0.7453; neighbours 9 O at 2.33–3.12 Å
Ca ×1 at 0.7366 0.7484 0.7267; neighbours 11 O at 2.38–3.14 Å
Ca ×1 at 0.2781 0.2445 0.2365; neighbours 8 O at 2.29–3.00 Å
Ca ×1 at 0.7463 0.2815 0.2640; neighbours 9 O at 2.22–3.04 Å
Ca ×1 at 0.2448 0.7266 0.2510; neighbours 8 O at 2.27–3.03 Å
Ca ×1 at 0.7317 0.7543 0.2392; neighbours 9 O at 2.32–2.89 Å
Mn ×1 at 0.9748 0.9952 0.9951; neighbours 4 O at 1.82–1.88 Å
Mn ×1 at 0.5200 0.0013 0.9994; neighbours 5 O at 1.86–2.06 Å
Mn ×1 at 0.0071 0.4974 0.0072; neighbours 6 O at 1.89–2.21 Å
Mn ×1 at 0.5014 0.5022 0.9948; neighbours 6 O at 1.85–2.01 Å
Mn ×1 at 0.9916 0.9966 0.5092; neighbours 5 O at 1.88–2.06 Å
Mn ×1 at 0.4867 0.9967 0.4876; neighbours 6 O at 1.92–2.17 Å
Mn ×1 at 0.9874 0.5052 0.4994; neighbours 5 O at 1.76–1.96 Å
Mn ×1 at 0.4992 0.5018 0.4911; neighbours 5 O at 1.87–1.95 Å
O ×1 at 0.7747 0.0314 0.1130; neighbours 2 Mn at 1.82–2.06 Å, 2 Ca at 2.22–2.32 Å
O ×1 at 0.2563 0.5460 0.9820; neighbours 2 Mn at 1.85–1.91 Å, 3 Ca at 2.35–3.00 Å, 1 Sr at 2.88 Å
O ×1 at 0.7568 0.4579 0.0115; neighbours 2 Mn at 1.89–1.93 Å, 4 Ca at 2.37–3.10 Å
O ×1 at 0.2344 0.0527 0.4805; neighbours 2 Mn at 1.88–1.92 Å, 3 Ca at 2.42–3.12 Å, 1 Sr at 2.55 Å
O ×1 at 0.7402 0.9464 0.4833; neighbours 2 Mn at 1.91–1.93 Å, 4 Ca at 2.38–3.13 Å
O ×1 at 0.7550 0.5499 0.4760; neighbours 2 Mn at 1.76–1.95 Å, 4 Ca at 2.39–2.97 Å
O ×1 at 0.0304 0.9573 0.7701; neighbours 2 Mn at 1.85–2.06 Å, 2 Ca at 2.33–2.69 Å, 1 Sr at 2.68 Å
O ×1 at 0.5313 0.0248 0.7592; neighbours 2 Mn at 1.89–2.13 Å, 3 Ca at 2.37–2.97 Å, 1 Sr at 2.69 Å
O ×1 at 0.0005 0.5250 0.7354; neighbours 2 Mn at 1.84–2.13 Å, 3 Ca at 2.46–2.76 Å, 1 Sr at 2.78 Å
O ×1 at 0.4975 0.4776 0.7373; neighbours 2 Mn at 1.93–2.01 Å, 3 Ca at 2.37–2.70 Å, 1 Sr at 2.57 Å
O ×1 at 0.4275 0.9656 0.2135; neighbours 2 Mn at 1.86–2.17 Å, 3 Ca at 2.27–2.76 Å
O ×1 at 0.0647 0.4594 0.2860; neighbours 2 Mn at 1.82–2.21 Å, 3 Ca at 2.31–2.71 Å
O ×1 at 0.4903 0.5235 0.2415; neighbours 2 Mn at 1.94 Å, 4 Ca at 2.38–2.63 Å
O ×1 at 0.0510 0.2345 0.9996; neighbours 2 Mn at 1.88–1.99 Å, 2 Ca at 2.43–3.01 Å, 1 Sr at 2.48 Å
O ×1 at 0.4669 0.2521 0.0151; neighbours 2 Mn at 1.89–1.92 Å, 3 Ca at 2.29–3.00 Å, 1 Sr at 2.56 Å
O ×1 at 0.9837 0.7532 0.0603; neighbours 2 Mn at 1.88–1.97 Å, 3 Ca at 2.38–3.09 Å
O ×1 at 0.5476 0.7485 0.9633; neighbours 2 Mn at 1.89–1.92 Å, 3 Ca at 2.38–2.70 Å
O ×1 at 0.9445 0.2488 0.5277; neighbours 2 Mn at 1.92–1.96 Å, 2 Ca at 2.36–2.47 Å, 1 Sr at 2.75 Å
O ×1 at 0.5224 0.2534 0.4645; neighbours 2 Mn at 1.88–1.95 Å, 3 Ca at 2.36–2.61 Å, 1 Sr at 3.14 Å
O ×1 at 0.0485 0.7469 0.4730; neighbours 2 Mn at 1.88–1.94 Å, 4 Ca at 2.33–3.14 Å
O ×1 at 0.4386 0.7422 0.5161; neighbours 2 Mn at 1.87–1.95 Å, 3 Ca at 2.33–2.68 Å
Volume 432.5 Å³ per formula unit, formation energy -94.01 eV per formula unit

SrCaMnO4
Space group I4mm (No. 107), 14 atoms in the conventional cell
Cell: a = 3.734 Å, c = 12.122 Å
Sr ×2 at 0.0000 0.0000 0.3538; neighbours 9 O at 2.38–2.65 Å
Ca ×2 at 0.5000 0.5000 0.1420; neighbours 9 O at 2.38–2.65 Å
Mn ×2 at 0.0000 0.0000 0.0008; neighbours 6 O at 1.87–1.97 Å
O ×2 at 0.5000 0.5000 0.3385; neighbours 1 Mn at 1.97 Å, 1 Ca at 2.38 Å, 4 Sr at 2.65 Å
O ×2 at 0.0000 0.0000 0.1571; neighbours 1 Mn at 1.90 Å, 1 Sr at 2.38 Å, 4 Ca at 2.65 Å
O ×4 at 0.5000 0.0000 0.0039; neighbours 2 Mn at 1.87 Å, 2 Ca at 2.51 Å, 2 Sr at 2.61 Å
Volume 84.5 Å³ per formula unit, formation energy -19.26 eV per formula unit

SrCa3Mn4O12
Space group P-1 (No. 2), 80 atoms in the conventional cell
Cell: a = 5.285 Å, b = 10.570 Å, c = 14.938 Å, α = 89.98 °, β = 90.00 °, γ = 89.98 °
Sr ×2 at 0.9994 0.7421 0.6261; neighbours 12 O at 2.42–3.03 Å
Sr ×2 at 0.4957 0.5088 0.3734; neighbours 12 O at 2.43–3.05 Å
Ca ×2 at 0.9928 0.7324 0.1239; neighbours 11 O at 2.32–3.14 Å
Ca ×2 at 0.9933 0.2351 0.6247; neighbours 11 O at 2.33–2.98 Å
Ca ×2 at 0.9954 0.2316 0.1251; neighbours 12 O at 2.33–3.15 Å
Ca ×2 at 0.4944 0.5202 0.8767; neighbours 10 O at 2.33–2.99 Å
Ca ×2 at 0.4971 0.0133 0.3759; neighbours 12 O at 2.33–3.13 Å
Ca ×2 at 0.4938 0.0160 0.8743; neighbours 12 O at 2.32–3.14 Å
Mn ×2 at 0.5027 0.7529 0.7532; neighbours 6 O at 1.87–1.92 Å
Mn ×2 at 0.4987 0.7496 0.2482; neighbours 6 O at 1.89–1.92 Å
Mn ×2 at 0.9996 0.4999 0.7531; neighbours 6 O at 1.88–1.92 Å
Mn ×2 at 0.9967 0.0033 0.7519; neighbours 6 O at 1.88–1.92 Å
Mn ×1 at 0.0000 0.5000 0.5000; neighbours 6 O at 1.88–1.91 Å
Mn ×1 at 0.0000 0.5000 0.0000; neighbours 6 O at 1.88–1.92 Å
Mn ×1 at 0.0000 0.0000 0.5000; neighbours 6 O at 1.87–1.91 Å
Mn ×1 at 0.0000 0.0000 0.0000; neighbours 6 O at 1.89–1.91 Å
Mn ×2 at 0.5034 0.7511 0.4980; neighbours 6 O at 1.88–1.92 Å
Mn ×2 at 0.4984 0.7512 0.0006; neighbours 6 O at 1.88–1.92 Å
O ×2 at 0.2229 0.6409 0.4851; neighbours 2 Mn at 1.90–1.91 Å, 1 Ca at 2.39 Å, 3 Sr at 2.61–3.03 Å
O ×2 at 0.2098 0.6446 0.9817; neighbours 2 Mn at 1.91 Å, 3 Ca at 2.33–2.59 Å
O ×2 at 0.2240 0.1359 0.4877; neighbours 2 Mn at 1.87 Å, 1 Sr at 2.44 Å, 3 Ca at 2.56–2.97 Å
O ×2 at 0.2120 0.1438 0.9824; neighbours 2 Mn at 1.91 Å, 4 Ca at 2.32–3.14 Å
O ×2 at 0.7263 0.6129 0.5109; neighbours 2 Mn at 1.88 Å, 3 Sr at 2.45–2.63 Å, 1 Ca at 2.98 Å
O ×2 at 0.7092 0.6060 0.0175; neighbours 2 Mn at 1.91 Å, 4 Ca at 2.33–3.15 Å
O ×2 at 0.7206 0.1105 0.5169; neighbours 2 Mn at 1.89 Å, 3 Ca at 2.37–2.63 Å, 1 Sr at 3.03 Å
O ×2 at 0.7127 0.1056 0.0185; neighbours 2 Mn at 1.90 Å, 4 Ca at 2.32–3.14 Å
O ×2 at 0.2783 0.3895 0.2577; neighbours 2 Mn at 1.88–1.91 Å, 2 Sr at 2.43–2.66 Å, 2 Ca at 2.53–2.99 Å
O ×2 at 0.2874 0.3922 0.7707; neighbours 2 Mn at 1.90–1.92 Å, 2 Ca at 2.35–2.53 Å, 1 Sr at 2.65 Å
O ×2 at 0.2877 0.8928 0.2678; neighbours 2 Mn at 1.88–1.90 Å, 3 Ca at 2.34–2.60 Å
O ×2 at 0.2807 0.8918 0.7676; neighbours 2 Mn at 1.89–1.92 Å, 3 Ca at 2.35–2.64 Å, 1 Sr at 3.03 Å
O ×2 at 0.7895 0.3543 0.7358; neighbours 2 Mn at 1.89–1.92 Å, 2 Ca at 2.35–2.56 Å, 1 Sr at 2.65 Å
O ×2 at 0.7793 0.3593 0.2308; neighbours 2 Mn at 1.91 Å, 2 Ca at 2.37–2.51 Å, 2 Sr at 2.66–3.05 Å
O ×2 at 0.7777 0.8628 0.7391; neighbours 2 Mn at 1.87–1.89 Å, 1 Sr at 2.42 Å, 3 Ca at 2.56–2.99 Å
O ×2 at 0.7883 0.8567 0.2313; neighbours 2 Mn at 1.88–1.92 Å, 4 Ca at 2.34–3.13 Å
O ×2 at 0.5666 0.7496 0.3732; neighbours 2 Mn at 1.89 Å, 3 Ca at 2.33–2.96 Å, 1 Sr at 2.57 Å
O ×2 at 0.5667 0.7472 0.8770; neighbours 2 Mn at 1.88 Å, 4 Ca at 2.33–2.98 Å
O ×2 at 0.5403 0.2450 0.3742; neighbours 2 Mn at 1.92 Å, 3 Sr at 2.44–2.86 Å, 1 Ca at 2.46 Å
O ×2 at 0.5711 0.2407 0.8756; neighbours 2 Mn at 1.89 Å, 4 Ca at 2.32–2.99 Å
O ×2 at 0.0440 0.5019 0.6265; neighbours 2 Mn at 1.90 Å, 3 Sr at 2.44–2.85 Å, 1 Ca at 2.83 Å
O ×2 at 0.0688 0.5083 0.1234; neighbours 2 Mn at 1.88 Å, 4 Ca at 2.33–2.99 Å
O ×2 at 0.0625 0.0025 0.6260; neighbours 2 Mn at 1.91 Å, 3 Ca at 2.33–2.96 Å, 1 Sr at 2.77 Å
O ×2 at 0.0691 0.0036 0.1240; neighbours 2 Mn at 1.89 Å, 4 Ca at 2.32–2.98 Å
Volume 208.6 Å³ per formula unit, formation energy -50.52 eV per formula unit

SrCaMn2O6
Space group Amm2 (No. 38), 20 atoms in the conventional cell
Cell: a = 3.795 Å, b = 7.423 Å, c = 7.550 Å
Sr ×2 at 0.5000 0.5000 0.5007; neighbours 12 O at 2.49–2.87 Å
Ca ×2 at 0.5000 0.5000 0.9877; neighbours 12 O at 2.46–2.95 Å
Mn ×4 at 0.0000 0.2528 0.2446; neighbours 6 O at 1.84–1.98 Å
O ×4 at 0.5000 0.2514 0.7539; neighbours 2 Mn at 1.90 Å, 2 Ca at 2.55–2.74 Å, 2 Sr at 2.64–2.66 Å
O ×2 at 0.0000 0.0000 0.7869; neighbours 2 Mn at 1.86 Å, 2 Sr at 2.49 Å, 2 Ca at 2.95 Å
O ×2 at 0.0000 0.5000 0.7213; neighbours 2 Mn at 1.88 Å, 2 Sr at 2.52 Å, 2 Ca at 2.77 Å
O ×4 at 0.0000 0.2904 0.0031; neighbours 2 Mn at 1.84–1.98 Å, 2 Ca at 2.46 Å, 2 Sr at 2.87 Å
Volume 106.4 Å³ per formula unit, formation energy -25.07 eV per formula unit

SrCa3Mn4O12
Space group P4/mmm (No. 123), 20 atoms in the conventional cell
Cell: a = 7.480 Å, c = 3.740 Å
Sr ×1 at 0.0000 0.0000 0.5000; neighbours 12 O at 2.68 Å
Ca ×2 at 0.5000 0.0000 0.5000; neighbours 12 O at 2.61–2.65 Å
Ca ×1 at 0.5000 0.5000 0.5000; neighbours 12 O at 2.61–2.63 Å
Mn ×4 at 0.2515 0.7485 0.0000; neighbours 6 O at 1.86–1.88 Å
O ×4 at 0.2533 0.7467 0.5000; neighbours 2 Mn at 1.87 Å, 3 Ca at 2.61–2.64 Å, 1 Sr at 2.68 Å
O ×4 at 0.2558 0.0000 0.0000; neighbours 2 Mn at 1.88 Å, 2 Ca at 2.61 Å, 2 Sr at 2.68 Å
O ×4 at 0.2519 0.5000 0.0000; neighbours 2 Mn at 1.86 Å, 4 Ca at 2.63–2.65 Å
Volume 209.3 Å³ per formula unit, formation energy -49.78 eV per formula unit

SrCa7Mn8O24
Space group Pm-3m (No. 221), 40 atoms in the conventional cell
Cell: a = 7.464 Å
Sr ×1 at 0.0000 0.0000 0.0000; neighbours 12 O at 2.67 Å
Ca ×3 at 0.0000 0.0000 0.5000; neighbours 12 O at 2.64 Å
Ca ×3 at 0.0000 0.5000 0.5000; neighbours 12 O at 2.61–2.64 Å
Ca ×1 at 0.5000 0.5000 0.5000; neighbours 12 O at 2.63 Å
Mn ×8 at 0.7492 0.7492 0.7492; neighbours 6 O at 1.86 Å
O ×12 at 0.7472 0.7472 0.0000; neighbours 2 Mn at 1.87 Å, 3 Ca at 2.61–2.64 Å, 1 Sr at 2.67 Å
O ×12 at 0.7491 0.7491 0.5000; neighbours 2 Mn at 1.86 Å, 4 Ca at 2.63–2.65 Å
Volume 415.9 Å³ per formula unit, formation energy -99.35 eV per formula unit